# Solid-state reactions, energies at 0 K (calculated)

Li3N + LaCl3 ⟶ 3 LiCl + LaN   -2.68 ± 0.3 eV
Li2O + Rb2S ⟶ Li2S + Rb2O   1.87 ± 0.14 eV
2 CdS + HfSe2 ⟶ 2 CdSe + HfS2   -0.54 ± 0.2 eV
6 KF + Y2S3 ⟶ 3 K2S + 2 YF3   0.28 ± 0.4 eV
3 KBr + LuCl3 ⟶ 3 KCl + LuBr3   0.36 ± 0.07 eV
2 NaBr + Cs2O ⟶ Na2O + 2 CsBr   -1.71 ± 0.12 eV
2 Ag3N + 3 SrS ⟶ 3 Ag2S + Sr3N2   4.42 ± 0.5 eV
2 Rb2Se + ZrBr4 ⟶ 4 RbBr + ZrSe2   -5.95 ± 0.3 eV

3 CaO + Gd2Se3 → 3 CaSe + Gd2O3   -55 ± 8 kcal/mol
3 MgCl2 + 2 AlBr3 → 3 MgBr2 + 2 AlCl3   -8 ± 3 kcal/mol
3 K2O + 2 AlCl3 → 6 KCl + Al2O3   -438 ± 7 kcal/mol
4 KBr + ZrI4 → 4 KI + ZrBr4   8 ± 2 kcal/mol